Relaxed crystal structures (calculated, machine-learned potential, ±5 kJ/mol per atom)

### Mg6GaB
Space group Amm2 (No. 38), 16 atoms in the conventional cell
Cell: a = 3.985 Å, b = 8.439 Å, c = 9.175 Å
Mg ×4 at 0.5000 0.7517 0.6389
Mg ×4 at 0.0000 0.6756 0.3821
Mg ×2 at 0.0000 0.0000 0.6055
Mg ×2 at 0.0000 0.0000 0.1845
Ga ×2 at 0.5000 0.0000 0.3914
B ×2 at 0.5000 0.0000 0.7760
Volume 154.3 Å³ per formula unit, formation energy 148 kJ/mol

---

### Mg14GaB
Space group Pm (No. 6), 16 atoms in the conventional cell
Cell: a = 6.204 Å, b = 8.974 Å, c = 6.306 Å, β = 105.33 °
Mg ×1 at 0.1065 0.5000 0.4586
Mg ×1 at 0.5739 0.5000 0.8622
Mg ×1 at 0.6624 0.0000 0.4062
Mg ×1 at 0.5640 0.5000 0.3535
Mg ×1 at 0.0865 0.0000 0.8480
Mg ×1 at 0.1130 0.5000 0.9809
Mg ×2 at 0.9350 0.1984 0.1739
Mg ×2 at 0.3257 0.1847 0.5587
Mg ×2 at 0.4025 0.2175 0.0891
Mg ×2 at 0.8477 0.2760 0.6601
Ga ×1 at 0.6228 0.0000 0.8799
B ×1 at 0.2507 0.0000 0.2471
Volume 338.6 Å³ per formula unit, formation energy 145 kJ/mol